## Crystal structure (calculated, ±3 kJ/mol per atom)

Ba3GeI2
Space group Fddd (No. 70), 96 atoms in the conventional cell, origin choice 2
Cell: a = 9.996 Å, b = 13.975 Å, c = 29.355 Å
Ba ×16 at 0.8358 0.6250 0.6250; neighbours 2 Ge at 3.25 Å, 4 I at 3.52–3.67 Å
Ba ×32 at 0.1403 0.8928 0.7156; neighbours 2 Ge at 3.23–3.25 Å, 4 I at 3.59–3.77 Å
Ge ×16 at 0.6250 0.6250 0.7091; neighbours 6 Ba at 3.23–3.25 Å
I ×16 at 0.3750 0.8750 0.4523; neighbours 6 Ba at 3.59–3.77 Å
I ×16 at 0.8750 0.8750 0.6291; neighbours 6 Ba at 3.52–3.68 Å
Volume 256.3 Å³ per formula unit, formation energy -808 kJ/mol

---

## Crystal structures (±5 kJ/mol per atom)

### BaIrGe3
Space group I4mm (No. 107), 10 atoms in the conventional cell
Cell: a = 4.519 Å, c = 10.182 Å
Ba ×2 at 0.5000 0.5000 0.0893; neighbours 12 Ge at 3.32–3.43 Å, 5 Ir at 3.55 Å, 4 Ba at 4.52 Å
Ge ×2 at 0.0000 0.0000 0.0008; neighbours 1 Ir at 2.44 Å, 4 Ge at 2.78 Å, 4 Ba at 3.32 Å
Ge ×4 at 0.5000 0.0000 0.3423; neighbours 2 Ir at 2.49 Å, 2 Ge at 2.78 Å, 4 Ba at 3.38–3.43 Å
Ir ×2 at 0.0000 0.0000 0.2405; neighbours 5 Ge at 2.44–2.49 Å, 5 Ba at 3.55 Å
Volume 104.0 Å³ per formula unit, formation energy -268 kJ/mol

---

### Ba3Ir4Ge16
Space group I4/mmm (No. 139), 46 atoms in the conventional cell
Cell: a = 6.481 Å, c = 22.425 Å
Ba ×4 at 0.5000 0.0000 0.7500; neighbours 16 Ge at 3.45–3.54 Å, 2 Ir at 3.60 Å, 4 Ba at 4.58 Å
Ba ×2 at 0.5000 0.5000 0.5000; neighbours 16 Ge at 3.55–3.68 Å, 8 Ir at 3.81 Å
Ge ×16 at 0.2446 0.2446 0.8700; neighbours 2 Ir at 2.47 Å, 2 Ge at 2.70–2.73 Å, 3 Ba at 3.54–3.68 Å
Ge ×8 at 0.0000 0.7243 0.5000; neighbours 2 Ir at 2.48 Å, 2 Ge at 2.53 Å, 2 Ba at 3.55 Å
Ge ×4 at 0.0000 0.0000 0.8030; neighbours 5 Ge at 2.48–2.70 Å, 4 Ba at 3.45 Å
Ge ×4 at 0.0000 0.0000 0.6923; neighbours 5 Ge at 2.48–2.73 Å, 4 Ba at 3.49 Å
Ir ×8 at 0.5000 0.0000 0.9105; neighbours 6 Ge at 2.47 Å, 3 Ba at 3.60–3.81 Å
Volume 470.9 Å³ per formula unit, formation energy -856 kJ/mol